Lowest-energy products of mixtures of solids, 0 K (computed, from a machine-learned potential)

CeI3 + PtI4: no products of lower energy found

Sb2O3 + Bi: no products of lower energy found

PmBr3 + HoBr3: no products of lower energy found

IrI3 + SiI4: no products of lower energy found

Er2Se3 + H2Se ⟶ H2 + 2 ErSe2
Formation energies (kJ/mol): Er2Se3 -1042; H2Se 1; H2 0; ErSe2 -525.
ΔE = 1×(0) + 2×(-525) − 1×(-1042) − 1×(1) = -9 ± 40 kJ/mol

KBr + FeBr2 ⟶ KFeBr3
Formation energies (kJ/mol): KBr -387; FeBr2 -234; KFeBr3 -629.
ΔE = 1×(-629) − 1×(-387) − 1×(-234) = -8 ± 4 kJ/mol


CeI3 + Dy: no products of lower energy found
SnBr4 + CdBr2: no products of lower energy found
CdSe + 2 Rb -> Cd + Rb2Se   -2.24 ± 0.15 eV


CeI3 + Hg2I2: no products of lower energy found
XeF6 + 2 Y = Xe + 2 YF3   −749 ± 4 kcal/mol
3 TaCl5 + 5 Tm = 3 Ta + 5 TmCl3   −573 ± 10 kcal/mol
SiBr4 + BaBr2: no products of lower energy found
Tm2Te3 + Sm2Te3: no products of lower energy found
3 NiI2 + 2 Nd = 3 Ni + 2 NdI3   −214 ± 5 kcal/mol


CeI3 + Tl: no products of lower energy found

SbF3 + HF: no products of lower energy found